## Ternary oxides from CuO and oxides of the lanthanides (calculated, from a machine-learned potential, ±3 kcal/mol)

element: La, Pr, Nd, Sm, Eu, Gd, Dy, Ho, Er, Tm
reaction: La2O3 + CuO -> CuLa2O4, Pr2O3 + CuO -> CuPr2O4, Nd2O3 + CuO -> CuNd2O4, Sm2O3 + CuO -> CuSm2O4, Eu2O3 + CuO -> CuEu2O4, Gd2O3 + CuO -> CuGd2O4, Dy2O3 + CuO -> CuDy2O4, Ho2O3 + CuO -> CuHo2O4, Er2O3 + CuO -> CuEr2O4, Tm2O3 + CuO -> CuTm2O4
reaction energy per formula unit formed (kcal/mol): -5, -9, -8, -5, 0, -4, -2, -1, 0, 1
change in volume (%): -2.8, -11.9, -11.7, -11.5, -11.1, -10.2, -9.1, -8.9, -8.6, -8.9

## Relaxed crystal structures (±0.7 kcal/mol per atom)

### Li2NiTi3O8
Space group P4_332 (No. 212), 56 atoms in the conventional cell
Cell: a = 8.312 Å
Li ×8; neighbours 4 O at 1.97 Å
Ti ×12; neighbours 6 O at 1.91–2.01 Å
Ni ×4; neighbours 6 O at 2.07 Å
O ×24; neighbours 2 Ti at 1.91–1.96 Å, 1 Li at 1.97 Å, 1 Ni at 2.07 Å
O ×8; neighbours 1 Li at 1.97 Å, 3 Ti at 2.01 Å
Volume 143.6 Å³ per formula unit, formation energy -914 kcal/mol

### Na2Si3O7
Space group P2_1/c (No. 14), 48 atoms in the conventional cell
Cell: a = 7.188 Å, b = 10.540 Å, c = 9.777 Å, β = 120.40 °
Na ×4; neighbours 4 O at 2.23–2.47 Å
Na ×4; neighbours 6 O at 2.29–2.81 Å
Si ×4; neighbours 4 O at 1.61–1.62 Å
Si ×4; neighbours 4 O at 1.57–1.64 Å
Si ×4; neighbours 4 O at 1.56–1.66 Å
O ×4; neighbours 2 Si at 1.61–1.64 Å, 1 Na at 2.47 Å
O ×4; neighbours 2 Si at 1.62–1.66 Å, 1 Na at 2.49 Å
O ×4; neighbours 1 Si at 1.57 Å, 3 Na at 2.28–2.36 Å
O ×4; neighbours 1 Si at 1.56 Å, 2 Na at 2.23–2.29 Å
O ×4; neighbours 2 Si at 1.63 Å, 1 Na at 2.41 Å
O ×4; neighbours 2 Si at 1.61–1.64 Å, 1 Na at 2.81 Å
O ×4; neighbours 2 Si at 1.61–1.64 Å, 1 Na at 2.53 Å
Volume 159.7 Å³ per formula unit, formation energy -811 kcal/mol

## Ternary oxides from K2O and oxides of group 14 (±10 kJ/mol)

element,reaction,energy per formula unit of product (kJ/mol),change in volume (%)
C,CO2 + K2O -> K2CO3,-377,-13.5
Si,SiO2 + K2O -> K2SiO3,-260,-2.5
Sn,SnO2 + K2O -> K2SnO3,-156,3.3
Pb,PbO2 + K2O -> K2PbO3,-204,-8.9

## Ternary oxides from Cs2O and oxides of the pnictogens (±8 kJ/mol)

element  reaction                 energy per formula unit of product (kJ/mol)
P        P2O5 + Cs2O = 2 CsPO3    -313
As       As2O5 + Cs2O = 2 CsAsO3  -231
Sb       Sb2O5 + Cs2O = 2 CsSbO3  -27

## Relaxed crystal structures (±0.9 kcal/mol per atom)

### Li2NiFe3O8
Space group R3m (No. 160), 42 atoms in the conventional cell
Cell: a = 5.671 Å, c = 14.208 Å
Li ×3 at 0.3333 0.6667 0.7854; neighbours 4 O at 1.90–2.01 Å
Li ×3 at 0.6667 0.3333 0.8330; neighbours 6 O at 2.03 Å
Fe ×9 at 0.8306 0.1694 0.6674; neighbours 6 O at 1.85–1.96 Å
Ni ×3 at 0.0000 0.0000 0.8794; neighbours 4 O at 1.89–1.98 Å
O ×3 at 0.3333 0.6667 0.9267; neighbours 3 Fe at 1.92 Å, 1 Li at 2.01 Å
O ×9 at 0.5136 0.0273 0.7373; neighbours 2 Fe at 1.85 Å, 2 Li at 1.90–2.03 Å
O ×9 at 0.8205 0.1795 0.9282; neighbours 1 Ni at 1.89 Å, 2 Fe at 1.90 Å, 1 Li at 2.03 Å
O ×3 at 0.0000 0.0000 0.7403; neighbours 3 Fe at 1.96 Å, 1 Ni at 1.98 Å
Volume 131.9 Å³ per formula unit, formation energy -486 kcal/mol

---

### U2GeO10
Space group Fddd (No. 70), 104 atoms in the conventional cell, origin choice 2
Cell: a = 7.912 Å, b = 11.726 Å, c = 19.517 Å
U ×16 at 0.6250 0.6250 0.9597; neighbours 7 O at 1.77–2.70 Å
Ge ×8 at 0.6250 0.6250 0.1250; neighbours 4 O at 1.74 Å
O ×16 at 0.6250 0.1250 0.3215; neighbours 1 U at 2.70 Å
O ×32 at 0.4334 0.7032 0.9559; neighbours 1 U at 1.77 Å
O ×32 at 0.7698 0.7893 0.9341; neighbours 1 Ge at 1.74 Å, 2 U at 2.30–2.45 Å
Volume 226.4 Å³ per formula unit, formation energy -590 kcal/mol

---

### NaYNbP3O12
Space group R3c (No. 161), 108 atoms in the conventional cell
Cell: a = 8.893 Å, c = 22.249 Å
Na ×6 at 0.6667 0.3333 0.8331; neighbours 6 O at 2.38–2.60 Å
Y ×6 at 0.6667 0.3333 0.6939; neighbours 6 O at 2.13–2.21 Å
Nb ×6 at 0.6667 0.3333 0.9788; neighbours 6 O at 1.95–2.04 Å
P ×18 at 0.6106 0.6438 0.9173; neighbours 4 O at 1.48–1.60 Å
O ×18 at 0.5120 0.6374 0.9718; neighbours 1 P at 1.48 Å, 1 Y at 2.13 Å
O ×18 at 0.8026 0.9699 0.6927; neighbours 1 P at 1.60 Å, 1 Nb at 1.95 Å
O ×18 at 0.6794 0.1349 0.7500; neighbours 1 P at 1.50 Å, 1 Y at 2.21 Å, 1 Na at 2.60 Å
O ×18 at 0.6260 0.4775 0.9163; neighbours 1 P at 1.55 Å, 1 Nb at 2.04 Å, 1 Na at 2.38 Å
Volume 253.9 Å³ per formula unit, formation energy -1180 kcal/mol

## Ternary oxides from Li2O and oxides of group 5 (±19 kJ/mol)

element: V, Nb, Ta
reaction: 3 V2O5 + Li2O -> 2 LiV3O8, 3 Nb2O5 + Li2O -> 2 LiNb3O8, 3 Ta2O5 + Li2O -> 2 LiTa3O8
reaction energy per formula unit formed (kJ/mol): -106, -95, -98